## Crystal structures (computed, machine-learned potential, ±0.05 eV/atom)

SrRuO3
Space group I4/mcm (No. 140), 20 atoms in the conventional cell
Cell: a = 5.489 Å, c = 7.925 Å
Sr ×4 at 0.5000 0.0000 0.2500; neighbours 12 O at 2.54–3.03 Å
Ru ×4 at 0.0000 0.0000 0.5000; neighbours 6 O at 1.97 Å
O ×8 at 0.7960 0.2960 0.5000; neighbours 2 Ru at 1.97 Å, 4 Sr at 2.54–3.03 Å
O ×4 at 0.5000 0.5000 0.2500; neighbours 2 Ru at 1.98 Å, 4 Sr at 2.74 Å
Volume 59.7 Å³ per formula unit, formation energy -1.976 eV/atom
Same arrangement of atoms: CsPbBr3, SrMoO3, SrZrO3, CsCaCl3

ZnF2
Space group P4_2/mnm (No. 136), 6 atoms in the conventional cell
Cell: a = 4.682 Å, c = 3.118 Å
Zn ×2 at 0.0000 0.0000 0.5000; neighbours 6 F at 2.01–2.03 Å
F ×4 at 0.8035 0.8035 0.0000; neighbours 3 Zn at 2.01–2.03 Å
Volume 34.2 Å³ per formula unit, formation energy -2.669 eV/atom
Same arrangement of atoms: CrO2, RuO2, CeO2, PbCl2

Ba2Zr7O16
Space group R-3 (No. 148), 75 atoms in the conventional cell
Cell: a = 6.446 Å, c = 27.072 Å
Ba ×6 at 0.0000 0.0000 0.3338; neighbours 8 O at 2.65–2.69 Å
Zr ×3 at 0.3333 0.6667 0.6667; neighbours 6 O at 2.10 Å
Zr ×18 at 0.9649 0.3007 0.5504; neighbours 7 O at 2.04–2.33 Å
O ×6 at 0.6667 0.3333 0.5678; neighbours 3 Zr at 2.09 Å, 1 Ba at 2.69 Å
O ×18 at 0.0638 0.4020 0.6219; neighbours 2 Zr at 2.04–2.10 Å, 2 Ba at 2.67–2.69 Å
O ×18 at 0.9428 0.3208 0.4707; neighbours 4 Zr at 2.17–2.33 Å
O ×6 at 0.0000 0.0000 0.4317; neighbours 3 Zr at 2.12 Å, 1 Ba at 2.65 Å
Volume 324.7 Å³ per formula unit, formation energy -3.718 eV/atom
Same arrangement of atoms: Ba2Hf7O16, Sr2Hf7O16, Sr2Zr7O16, Ca2Hf7O16

CaH4Se2O9
Space group P2_1/c (No. 14), 64 atoms in the conventional cell
Cell: a = 5.781 Å, b = 14.996 Å, c = 8.084 Å, β = 92.15 °
Ca ×4 at 0.2245 0.3961 0.5762; neighbours 8 O at 2.33–2.76 Å
H ×4 at 0.5185 0.2962 0.0941; neighbours 1 O at 1.00 Å
H ×4 at 0.7419 0.4902 0.0335; neighbours 1 O at 1.00 Å
H ×4 at 0.1608 0.2065 0.6914; neighbours 1 O at 0.97 Å
H ×4 at 0.1462 0.2020 0.5011; neighbours 1 O at 0.97 Å
Se ×4 at 0.7213 0.3682 0.2930; neighbours 4 O at 1.61–1.70 Å
Se ×4 at 0.7624 0.4243 0.7792; neighbours 4 O at 1.61–1.71 Å
O ×4 at 0.7242 0.4733 0.2425; neighbours 1 Se at 1.63 Å, 1 Ca at 2.46 Å
O ×4 at 0.5071 0.3414 0.4039; neighbours 1 Se at 1.61 Å, 1 Ca at 2.33 Å
O ×4 at 0.9735 0.3360 0.3629; neighbours 1 Se at 1.62 Å, 1 Ca at 2.39 Å
O ×4 at 0.6859 0.3127 0.1104; neighbours 1 H at 1.00 Å, 1 Se at 1.70 Å
O ×4 at 0.9943 0.3655 0.8155; neighbours 1 Se at 1.62 Å, 1 Ca at 2.43 Å
O ×4 at 0.5254 0.3680 0.7823; neighbours 1 Se at 1.61 Å, 1 Ca at 2.40 Å
O ×4 at 0.7957 0.4752 0.6037; neighbours 1 Se at 1.63 Å, 2 Ca at 2.42–2.76 Å
O ×4 at 0.7557 0.5106 0.9170; neighbours 1 H at 1.00 Å, 1 Se at 1.71 Å
O ×4 at 0.2335 0.2292 0.5932; neighbours 2 H at 0.97 Å, 1 Ca at 2.51 Å
Volume 175.1 Å³ per formula unit, formation energy -1.321 eV/atom